Relaxed crystal structure (calculated, ±0.03 eV per atom)

Cr3Rh3S8
Space group P-1 (No. 2), 14 atoms in the conventional cell
Cell: a = 5.993 Å, b = 6.385 Å, c = 6.828 Å, α = 105.26 °, β = 90.20 °, γ = 116.11 °
Cr ×1 at 0.0000 0.0000 0.0000; neighbours 6 S at 2.41 Å
Cr ×2 at 0.2846 0.5231 0.6301; neighbours 6 S at 2.33–2.49 Å
Rh ×1 at 0.0000 0.0000 0.5000; neighbours 6 S at 2.39–2.44 Å
Rh ×2 at 0.2807 0.5282 0.1366; neighbours 6 S at 2.33–2.48 Å
S ×2 at 0.4468 0.2374 0.5563; neighbours 2 Cr at 2.33–2.37 Å, 2 Rh at 2.34–2.39 Å
S ×2 at 0.4514 0.2479 0.0607; neighbours 2 Cr at 2.33–2.42 Å, 2 Rh at 2.33–2.38 Å
S ×2 at 0.0243 0.7324 0.6850; neighbours 3 Cr at 2.42–2.49 Å, 2 Rh at 2.43–2.45 Å
S ×2 at 0.0225 0.7300 0.1805; neighbours 3 Rh at 2.39–2.48 Å, 2 Cr at 2.41–2.48 Å
Volume 224.2 Å³ per formula unit, formation energy -9.54 eV per formula unit